## Bond lengths by coordination number (computed, from a machine-learned potential)

| bond | neighbours | average length, median (Å) | average length, middle 80% (Å) | crystals | example |
| --- | --- | --- | --- | --- | --- |
| Ni(II)–N | 2 | 1.75 | 1.72–1.83 | 9 | Ba2NiN2 |
| Ni(II)–N | 4 | 1.94 | 1.90–2.10 | 5 | ZnNi5N4 |


bond,neighbours,"average length, median (Å)","average length, middle 80% (Å)",crystals,example
Os(IV)–O,6,1.98,1.94–2.03,10,SrOsO3


{"bond": "Pb(IV)–O", "neighbours": "4", "average length, median (Å)": "2.07", "average length, middle 80% (Å)": "2.05–2.07", "crystals": "9", "example": "Li4PbO4"}
{"bond": "Pb(IV)–O", "neighbours": "5", "average length, median (Å)": "2.10", "average length, middle 80% (Å)": "2.10–2.18", "crystals": "9", "example": "Rb2PbO3"}
{"bond": "Pb(IV)–O", "neighbours": "6", "average length, median (Å)": "2.16", "average length, middle 80% (Å)": "2.13–2.23", "crystals": "31", "example": "BaSrPb2O6"}